Crystal structures (calculated, from a machine-learned potential, ±5 kJ/mol per atom)

### Cs2TlAlCl6
Space group Fm-3m (No. 225), 40 atoms in the conventional cell
Cell: a = 10.632 Å
Cs ×8 at 0.7500 0.2500 0.2500; neighbours 12 Cl at 3.77 Å
Al ×4 at 0.0000 0.5000 0.5000; neighbours 6 Cl at 2.32 Å
Tl ×4 at 0.0000 0.0000 0.5000; neighbours 6 Cl at 3.00 Å
Cl ×24 at 0.2179 0.0000 0.0000; neighbours 1 Al at 2.32 Å, 1 Tl at 3.00 Å, 4 Cs at 3.77 Å
Volume 300.5 Å³ per formula unit, formation energy -1862 kJ/mol
Same arrangement of atoms: Ba2LaReO6, Ba2NdSbO6, Cs2KAlI6, Cs2KMoI6

### GaN
Space group P6_3/mmc (No. 194), 4 atoms in the conventional cell
Cell: a = 3.182 Å, c = 7.845 Å
Ga ×2 at 0.6667 0.3333 0.2500; neighbours 3 N at 1.84 Å
N ×2 at 0.0000 0.0000 0.7500; neighbours 3 Ga at 1.84 Å
Volume 34.4 Å³ per formula unit, formation energy -39 kJ/mol

### C3H9ClN6O5
Space group P-1 (No. 2), 48 atoms in the conventional cell
Cell: a = 5.617 Å, b = 7.512 Å, c = 11.823 Å, α = 102.79 °, β = 94.68 °, γ = 111.33 °
H ×2 at 0.1488 0.0855 0.3623; neighbours 1 N at 1.01 Å
H ×2 at 0.6120 0.7542 0.1271; neighbours 1 N at 1.01 Å
H ×2 at 0.9924 0.2900 0.2879; neighbours 1 N at 1.03 Å
H ×2 at 0.0934 0.4586 0.9166; neighbours 1 N at 1.02 Å
H ×2 at 0.7296 0.3004 0.4333; neighbours 1 O at 0.97 Å
H ×2 at 0.1582 0.5150 0.7842; neighbours 1 N at 1.01 Å
H ×2 at 0.4951 0.0819 0.9245; neighbours 1 N at 1.02 Å
H ×2 at 0.1498 0.4873 0.5779; neighbours 1 O at 0.97 Å
H ×2 at 0.6484 0.0094 0.7084; neighbours 1 N at 1.01 Å
C ×2 at 0.2097 0.1420 0.2042; neighbours 3 N at 1.32–1.36 Å
C ×2 at 0.0602 0.3552 0.1305; neighbours 3 N at 1.32–1.36 Å
C ×2 at 0.2947 0.2068 0.0300; neighbours 3 N at 1.33–1.35 Å
N ×2 at 0.1675 0.3295 0.0358; neighbours 2 C at 1.32–1.35 Å
N ×2 at 0.2202 0.0529 0.2883; neighbours 2 H at 1.01 Å, 1 C at 1.32 Å
N ×2 at 0.3231 0.1122 0.1119; neighbours 2 C at 1.33–1.35 Å
N ×2 at 0.0745 0.2604 0.2148; neighbours 1 H at 1.03 Å, 2 C at 1.36 Å
N ×2 at 0.6003 0.8252 0.0649; neighbours 2 H at 1.01 Å, 1 C at 1.33 Å
N ×2 at 0.0652 0.5254 0.8533; neighbours 2 H at 1.01 Å, 1 C at 1.32 Å
Cl ×2 at 0.3920 0.2332 0.6307; neighbours 4 O at 1.43 Å
O ×2 at 0.1905 0.2271 0.5444; neighbours 1 Cl at 1.44 Å
O ×2 at 0.5887 0.6276 0.2594; neighbours 1 Cl at 1.44 Å
O ×2 at 0.3632 0.7063 0.4088; neighbours 1 Cl at 1.43 Å
O ×2 at 0.1850 0.6235 0.6182; neighbours 2 H at 0.97 Å
O ×2 at 0.3275 0.0392 0.6498; neighbours 1 Cl at 1.44 Å
Volume 223.0 Å³ per formula unit, formation energy -713 kJ/mol

### Lu14Co3In3
Space group P4_2/nmc (No. 137), 80 atoms in the conventional cell, origin choice 2
Cell: a = 9.292 Å, c = 22.651 Å
Lu ×16 at 0.5652 0.5635 0.1047; neighbours 2 Co at 2.71 Å, 2 In at 3.37–3.41 Å, 10 Lu at 3.43–3.58 Å
Lu ×8 at 0.5586 0.4414 0.2500; neighbours 10 Lu at 3.28–3.56 Å, 2 In at 3.29 Å, 2 Co at 3.31 Å
Lu ×4 at 0.7500 0.2500 0.3541; neighbours 2 In at 3.16 Å, 10 Lu at 3.45–3.51 Å
Lu ×8 at 0.7500 0.0588 0.4845; neighbours 2 In at 3.04–3.23 Å, 1 Co at 3.26 Å, 10 Lu at 3.39–3.55 Å
Lu ×8 at 0.2500 0.0602 0.0312; neighbours 1 Co at 2.59 Å, 3 In at 3.21–3.45 Å, 10 Lu at 3.39–3.85 Å
Lu ×4 at 0.2500 0.2500 0.2869; neighbours 3 Co at 2.69–3.64 Å, 10 Lu at 3.46–3.48 Å, 2 In at 3.55 Å
Lu ×8 at 0.9522 0.2500 0.6953; neighbours 3 Co at 2.65–2.76 Å, 3 In at 2.98–3.35 Å, 9 Lu at 3.28–3.85 Å
In ×4 at 0.2500 0.7500 0.4068; neighbours 2 Co at 2.94 Å, 10 Lu at 2.98–3.41 Å
In ×8 at 0.7500 0.5903 0.3555; neighbours 1 In at 2.97 Å, 11 Lu at 3.16–3.55 Å
Co ×8 at 0.2500 0.9667 0.3122; neighbours 8 Lu at 2.65–3.31 Å, 1 In at 2.94 Å
Co ×4 at 0.7500 0.7500 0.5524; neighbours 9 Lu at 2.59–3.64 Å
Volume 488.9 Å³ per formula unit, formation energy -638 kJ/mol
Same arrangement of atoms: Er14Pd3In3, Y14Rh3In3

### ZnClO
Space group P2_1/c (No. 14), 24 atoms in the conventional cell
Cell: a = 10.724 Å, b = 6.638 Å, c = 6.060 Å, β = 104.91 °
Zn ×4 at 0.9995 0.6520 0.8456; neighbours 3 O at 1.81–1.92 Å
Zn ×4 at 0.5039 0.3716 0.2720; neighbours 3 O at 2.11–2.13 Å, 3 Cl at 2.42–2.63 Å
Cl ×4 at 0.6400 0.6152 0.1500; neighbours 3 Zn at 2.42–2.63 Å
Cl ×4 at 0.7509 0.3759 0.7122; neighbours 1 O at 1.72 Å
O ×4 at 0.0079 0.6341 0.1646; neighbours 3 Zn at 1.81–1.92 Å
O ×4 at 0.5849 0.3710 0.6325; neighbours 1 Cl at 1.72 Å, 3 Zn at 2.11–2.13 Å
Volume 52.1 Å³ per formula unit, formation energy -331 kJ/mol

### YS
Space group Fm-3m (No. 225), 8 atoms in the conventional cell
Cell: a = 5.477 Å
Y ×4 at 0.0000 0.0000 0.0000; neighbours 6 S at 2.74 Å
S ×4 at 0.0000 0.0000 0.5000; neighbours 6 Y at 2.74 Å
Volume 41.1 Å³ per formula unit, formation energy -441 kJ/mol
Same arrangement of atoms: MnSb, MnTe, InN, SrS

* * *

Cs2TlInR6, R = F, Cl and I, space group Fm-3m (No. 225) (±0.03 eV per atom)

compound,a (Å),volume per formula unit (Å³),formation energy (eV per formula unit)
Cs2TlInF6,9.382,206.4,-27.18
Cs2TlInCl6,10.945,327.8,-17.41
Cs2TlInI6,12.191,452.9,-10.73

* * *

Polymorphs of Cs3TlF6 (±6 kJ/mol)

1) Fm-3m, 233.1 Å³ per formula unit, energy above the lowest 0.0 kJ/mol; a = 9.770 Å
   Cs (0.250, 0.250, 0.250): 12 F at 3.47 Å
   Cs (0.500, 0.500, 0.500): 6 F at 2.75 Å
   Tl (0.000, 0.000, 0.000): 6 F at 2.14 Å
   F (0.500, 0.500, 0.219): 1 Tl at 2.14 Å, 5 Cs at 2.75–3.47 Å
2) I4/mmm, 236.1 Å³ per formula unit, energy above the lowest 38.9 kJ/mol; a = 6.799 Å, c = 10.218 Å
   Cs (0.500, 0.500, 0.000): 10 F at 2.86–3.64 Å
   Cs (0.500, 0.000, 0.250): 8 F at 2.87–3.41 Å
   Tl (0.500, 0.500, 0.500): 6 F at 2.10–2.25 Å
   F (0.500, 0.191, 0.500): 1 Tl at 2.10 Å, 4 Cs at 2.87–3.64 Å
   F (0.500, 0.500, 0.280): 1 Tl at 2.25 Å, 5 Cs at 2.86–3.41 Å

* * *

Cs2TlEF6, E = As, Sb and Bi, space group Fm-3m (No. 225) (±0.03 eV per atom)

- Cs2TlAsF6: a 9.339 Å, volume per formula unit 203.6 Å³, E–F distance 2.04 Å, energy of formation -23.90 eV per formula unit
- Cs2TlSbF6: a 9.610 Å, volume per formula unit 221.9 Å³, E–F distance 2.18 Å, energy of formation -24.75 eV per formula unit
- Cs2TlBiF6: a 9.709 Å, volume per formula unit 228.8 Å³, E–F distance 2.24 Å, energy of formation -24.70 eV per formula unit

* * *

Cs2KTlJ6, J = Cl, Br and I, space group Fm-3m (No. 225) (±0.7 kcal/mol per atom)

compound   a (Å)   volume per formula unit (Å³)  formation energy from the elements (kcal/mol)
Cs2KTlCl6  10.907  324.4                         -407
Cs2KTlBr6  11.466  376.8                         -337
Cs2KTlI6   12.341  469.9                         -259

* * *

Polymorphs of CsTlCl3 (±0.8 kcal/mol)

1) Cm, 158.4 Å³ per formula unit, relative energy 6.2 kcal/mol
   Cs: 12 Cl at 3.81–3.84 Å
   Tl: 6 Cl at 2.70 Å
   Cl: 2 Tl at 2.70 Å, 4 Cs at 3.81–3.84 Å
   Cl: 2 Tl at 2.70 Å, 4 Cs at 3.81–3.84 Å

2) Fm-3m, 166.4 Å³ per formula unit, relative energy 0.0 kcal/mol
   Cs: 12 Cl at 3.89 Å
   Tl: 6 Cl at 2.95 Å
   Tl: 6 Cl at 2.56 Å
   Cl: 2 Tl at 2.56–2.95 Å, 4 Cs at 3.89 Å

3) P4mm, 158.4 Å³ per formula unit, relative energy 6.2 kcal/mol
   Cs: 12 Cl at 3.82–3.84 Å
   Tl: 6 Cl at 2.70 Å
   Cl: 2 Tl at 2.71 Å, 4 Cs at 3.82–3.84 Å
   Cl: 2 Tl at 2.70 Å, 4 Cs at 3.83 Å